Relaxed crystal structures (calculated, from a machine-learned potential, ±0.03 eV per atom)

### Li3ErN6O18
Space group P2_1/c (No. 14), 112 atoms in the conventional cell
Cell: a = 7.669 Å, b = 7.424 Å, c = 24.505 Å, β = 105.58 °
Li ×4; neighbours 5 O at 1.95–2.27 Å
Li ×4; neighbours 4 O at 1.91–2.02 Å
Li ×4; neighbours 5 O at 2.00–2.37 Å
Er ×4; neighbours 10 O at 2.39–2.51 Å
N ×4; neighbours 3 O at 1.21–1.30 Å
N ×4; neighbours 3 O at 1.22–1.27 Å
N ×4; neighbours 3 O at 1.22–1.28 Å
N ×4; neighbours 3 O at 1.23–1.26 Å
N ×4; neighbours 3 O at 1.20–1.28 Å
N ×4; neighbours 3 O at 1.22–1.28 Å
O ×4; neighbours 1 N at 1.22 Å
O ×4; neighbours 1 N at 1.28 Å, 1 Li at 2.03 Å, 1 Er at 2.46 Å
O ×4; neighbours 1 N at 1.23 Å, 1 Li at 2.01 Å
O ×4; neighbours 1 N at 1.27 Å, 1 Li at 1.98 Å, 1 Er at 2.39 Å
O ×4; neighbours 1 N at 1.22 Å, 1 Li at 2.06 Å
O ×4; neighbours 1 N at 1.21 Å, 1 Li at 2.37 Å
O ×4; neighbours 1 N at 1.26 Å, 1 Er at 2.39 Å
O ×4; neighbours 1 N at 1.24 Å, 1 Er at 2.43 Å
O ×4; neighbours 1 N at 1.22 Å, 1 Li at 1.96 Å
O ×4; neighbours 1 N at 1.30 Å, 1 Li at 2.05 Å, 1 Er at 2.42 Å
O ×4; neighbours 1 N at 1.28 Å, 1 Li at 2.00 Å, 1 Er at 2.40 Å
O ×4; neighbours 1 N at 1.27 Å, 2 Li at 1.91–1.95 Å
O ×4; neighbours 1 N at 1.25 Å, 1 Er at 2.46 Å
O ×4; neighbours 1 N at 1.20 Å
O ×4; neighbours 1 N at 1.26 Å, 1 Er at 2.43 Å
O ×4; neighbours 1 N at 1.26 Å, 1 Li at 2.22 Å, 1 Er at 2.51 Å
O ×4; neighbours 1 N at 1.28 Å, 1 Li at 2.02 Å, 1 Er at 2.41 Å
O ×4; neighbours 1 N at 1.26 Å, 2 Li at 1.92–2.27 Å
Volume 336.0 Å³ per formula unit, formation energy -28.48 eV per formula unit

### LiErO2
Space group P2_1/c (No. 14), 16 atoms in the conventional cell
Cell: a = 6.093 Å, b = 6.102 Å, c = 6.183 Å, β = 118.98 °
Li ×4; neighbours 3 O at 1.91–2.02 Å
Er ×4; neighbours 6 O at 2.19–2.31 Å
O ×4; neighbours 1 Li at 1.91 Å, 3 Er at 2.19–2.26 Å
O ×4; neighbours 2 Li at 1.98–2.02 Å, 3 Er at 2.26–2.31 Å
Volume 50.3 Å³ per formula unit, formation energy -12.98 eV per formula unit

### LiErP4O12
Space group C2/c (No. 15), 72 atoms in the conventional cell
Cell: a = 16.127 Å, b = 6.971 Å, c = 9.480 Å, β = 125.98 °
Li ×4; neighbours 4 O at 1.95–1.97 Å
Er ×4; neighbours 8 O at 2.26–2.48 Å
P ×8; neighbours 4 O at 1.48–1.60 Å
P ×8; neighbours 4 O at 1.48–1.59 Å
O ×8; neighbours 1 P at 1.48 Å, 1 Li at 1.95 Å, 1 Er at 2.37 Å
O ×8; neighbours 1 P at 1.49 Å, 1 Li at 1.97 Å, 1 Er at 2.48 Å
O ×8; neighbours 2 P at 1.58 Å
O ×8; neighbours 1 P at 1.48 Å, 1 Er at 2.32 Å
O ×8; neighbours 1 P at 1.48 Å, 1 Er at 2.26 Å
O ×8; neighbours 2 P at 1.58–1.60 Å
Volume 215.6 Å³ per formula unit, formation energy -50.34 eV per formula unit

### Rb3LiErV2O8
Space group P1 (No. 1), 15 atoms in the conventional cell
Cell: a = 5.927 Å, b = 5.956 Å, c = 7.768 Å, α = 94.12 °, β = 93.50 °, γ = 119.15 °
Rb ×1; neighbours 10 O at 2.76–3.72 Å
Rb ×1; neighbours 10 O at 2.82–3.33 Å
Rb ×1; neighbours 9 O at 2.87–3.59 Å
Li ×1; neighbours 4 O at 1.99–2.20 Å
Er ×1; neighbours 6 O at 2.15–2.35 Å
V ×1; neighbours 4 O at 1.71–1.85 Å
V ×1; neighbours 4 O at 1.69–1.74 Å
O ×1; neighbours 1 V at 1.71 Å, 1 Li at 2.02 Å, 3 Rb at 2.76–3.59 Å
O ×1; neighbours 1 V at 1.69 Å, 1 Li at 1.99 Å, 3 Rb at 2.93–3.53 Å
O ×1; neighbours 1 V at 1.85 Å, 1 Li at 2.03 Å, 1 Er at 2.15 Å, 3 Rb at 2.89–3.09 Å
O ×1; neighbours 1 V at 1.74 Å, 1 Er at 2.33 Å, 4 Rb at 2.89–2.99 Å
O ×1; neighbours 1 V at 1.80 Å, 1 Er at 2.21 Å, 4 Rb at 2.82–3.18 Å
O ×1; neighbours 1 V at 1.73 Å, 1 Er at 2.35 Å, 4 Rb at 2.92–3.21 Å
O ×1; neighbours 1 V at 1.84 Å, 1 Er at 2.19 Å, 1 Li at 2.20 Å, 4 Rb at 3.03–3.72 Å
O ×1; neighbours 1 V at 1.73 Å, 1 Er at 2.31 Å, 4 Rb at 2.87–3.33 Å
Volume 237.4 Å³ per formula unit, formation energy -38.88 eV per formula unit

### LiEr6Ta2O14
Space group P1 (No. 1), 23 atoms in the conventional cell
Cell: a = 6.418 Å, b = 6.423 Å, c = 7.387 Å, α = 88.64 °, β = 88.73 °, γ = 71.48 °
Li ×1; neighbours 4 O at 1.88–2.00 Å
Er ×1; neighbours 7 O at 2.19–2.45 Å
Er ×1; neighbours 8 O at 2.31–2.68 Å
Er ×1; neighbours 8 O at 2.24–3.15 Å
Er ×1; neighbours 7 O at 2.20–2.45 Å
Er ×1; neighbours 7 O at 2.22–2.46 Å
Er ×1; neighbours 7 O at 2.20–2.43 Å
Ta ×1; neighbours 6 O at 2.01–2.08 Å
Ta ×1; neighbours 6 O at 1.87–2.11 Å
O ×1; neighbours 1 Li at 1.92 Å, 4 Er at 2.27–2.52 Å
O ×1; neighbours 1 Li at 2.00 Å, 4 Er at 2.20–2.50 Å
O ×1; neighbours 1 Li at 1.91 Å, 1 Ta at 2.11 Å, 3 Er at 2.30–2.45 Å
O ×1; neighbours 1 Ta at 2.01 Å, 3 Er at 2.20–2.68 Å
O ×1; neighbours 1 Ta at 2.04 Å, 3 Er at 2.20–2.53 Å
O ×1; neighbours 1 Li at 1.88 Å, 1 Ta at 1.98 Å, 3 Er at 2.28–3.06 Å
O ×1; neighbours 2 Ta at 1.99–2.03 Å, 2 Er at 2.39 Å
O ×1; neighbours 2 Ta at 2.01–2.04 Å, 2 Er at 2.34–2.38 Å
O ×1; neighbours 1 Ta at 2.07 Å, 3 Er at 2.22–2.46 Å
O ×1; neighbours 1 Ta at 1.96 Å, 3 Er at 2.35–2.45 Å
O ×1; neighbours 1 Ta at 2.08 Å, 3 Er at 2.19–2.37 Å
O ×1; neighbours 1 Ta at 1.87 Å, 3 Er at 2.30–3.15 Å
O ×1; neighbours 4 Er at 2.20–2.31 Å
O ×1; neighbours 4 Er at 2.24–2.31 Å
Volume 288.6 Å³ per formula unit, formation energy -81.70 eV per formula unit

### Li3Er3Te2O12
Space group Ia-3d (No. 230), 160 atoms in the conventional cell
Cell: a = 12.177 Å
Li ×24; neighbours 4 O at 1.87 Å
Er ×24; neighbours 8 O at 2.33–2.43 Å
Te ×16; neighbours 6 O at 1.92 Å
O ×96; neighbours 1 Li at 1.87 Å, 1 Te at 1.92 Å, 2 Er at 2.33–2.43 Å
Volume 225.7 Å³ per formula unit, formation energy -53.10 eV per formula unit

### LiTlErO2
Space group R3m (No. 160), 15 atoms in the conventional cell
Cell: a = 3.384 Å, c = 24.497 Å
Li ×3; neighbours 3 O at 2.19 Å
Er ×3; neighbours 6 O at 2.17–2.36 Å
Tl ×3; neighbours 1 O at 2.53 Å
O ×3; neighbours 3 Er at 2.17 Å, 1 Tl at 2.53 Å
O ×3; neighbours 3 Li at 2.19 Å, 3 Er at 2.36 Å
Volume 81.0 Å³ per formula unit, formation energy -11.75 eV per formula unit

### LiErW2O8
Space group P2/c (No. 13), 24 atoms in the conventional cell
Cell: a = 4.961 Å, b = 5.785 Å, c = 10.798 Å, β = 113.41 °
Li ×2; neighbours 4 O at 2.04–2.08 Å
Er ×2; neighbours 8 O at 2.19–2.92 Å
W ×4; neighbours 6 O at 1.77–2.24 Å
O ×4; neighbours 1 W at 1.78 Å, 1 Er at 2.22 Å
O ×4; neighbours 1 W at 1.77 Å, 1 Li at 2.08 Å, 1 Er at 2.34 Å
O ×4; neighbours 2 W at 1.85–2.24 Å, 1 Li at 2.04 Å, 1 Er at 2.92 Å
O ×4; neighbours 2 W at 1.97–2.07 Å, 1 Er at 2.19 Å
Volume 142.2 Å³ per formula unit, formation energy -32.56 eV per formula unit

Relaxed crystal structure (±0.05 eV/atom)

### Li3Er
Space group P2_1/m (No. 11), 8 atoms in the conventional cell
Cell: a = 6.006 Å, b = 3.366 Å, c = 9.027 Å, β = 99.40 °
Li ×2 at 0.3797 0.2500 0.1054; neighbours 7 Li at 2.73–3.07 Å, 2 Er at 3.56 Å
Li ×2 at 0.9291 0.2500 0.1193; neighbours 7 Li at 2.73–3.03 Å, 2 Er at 3.46 Å
Li ×2 at 0.3107 0.2500 0.7212; neighbours 4 Li at 2.77–2.79 Å, 4 Er at 3.15–3.29 Å
Er ×2 at 0.2299 0.7500 0.4224; neighbours 8 Li at 3.15–3.56 Å, 6 Er at 3.37–3.72 Å
Volume 90.0 Å³ per formula unit, formation energy 0.120 eV/atom

Crystal structures of Mg2Er (±7 meV/atom)

A) Fd-3m, 75.4 Å³ per formula unit, relative energy 0 meV/atom; a = 8.448 Å; origin choice 2
   Er (0.125, 0.125, 0.625): 12 Mg at 3.50 Å, 4 Er at 3.66 Å
   Mg (0.750, 0.000, 0.750): 6 Mg at 2.99 Å, 6 Er at 3.50 Å

B) P6_3/mmc, 75.4 Å³ per formula unit, relative energy 0 meV/atom; a = 5.991 Å, c = 9.707 Å
   Er (0.333, 0.667, 0.437): 12 Mg at 3.48–3.51 Å, 4 Er at 3.63–3.67 Å
   Mg (0.171, 0.342, 0.750): 6 Mg at 2.92–3.07 Å, 6 Er at 3.48–3.50 Å
   Mg (0.000, 0.000, 0.000): 6 Mg at 3.01 Å, 6 Er at 3.51 Å